# Crystal structure (calculated, ±0.03 eV per atom)

### Mg6SiCO8
Space group P1 (No. 1), 16 atoms in the conventional cell
Cell: a = 4.068 Å, b = 4.194 Å, c = 9.362 Å, α = 87.24 °, β = 89.30 °, γ = 89.80 °
Mg ×1 at 0.0276 0.0023 0.4783; neighbours 5 O at 1.99–2.11 Å
Mg ×1 at 0.5287 0.4986 0.5009; neighbours 6 O at 2.03–2.10 Å
Mg ×1 at 0.5186 0.9740 0.7392; neighbours 6 O at 2.06–2.42 Å
Mg ×1 at 0.5326 0.0256 0.2311; neighbours 5 O at 2.05–2.22 Å
Mg ×1 at 0.0231 0.4799 0.7271; neighbours 5 O at 2.03–2.24 Å
Mg ×1 at 0.0358 0.5231 0.2732; neighbours 6 O at 2.03–2.17 Å
Si ×1 at 0.9628 0.9870 0.9655; neighbours 3 O at 1.60–1.75 Å, 1 C at 1.82 Å
C ×1 at 0.0542 0.4112 0.9583; neighbours 1 O at 1.28 Å, 1 Si at 1.82 Å
O ×1 at 0.0229 0.9559 0.7880; neighbours 1 Si at 1.69 Å, 4 Mg at 2.06–2.24 Å
O ×1 at 0.0333 0.0278 0.2650; neighbours 5 Mg at 1.99–2.11 Å
O ×1 at 0.5242 0.4741 0.7230; neighbours 5 Mg at 2.03–2.11 Å
O ×1 at 0.5362 0.5211 0.2793; neighbours 5 Mg at 2.03–2.15 Å
O ×1 at 0.5740 0.0013 0.9949; neighbours 1 Si at 1.60 Å, 2 Mg at 2.22–2.42 Å
O ×1 at 0.5266 0.9967 0.5191; neighbours 5 Mg at 2.06–2.10 Å
O ×1 at 0.0707 0.6218 0.0520; neighbours 1 C at 1.28 Å, 1 Si at 1.75 Å, 1 Mg at 2.10 Å
O ×1 at 0.0286 0.4994 0.5051; neighbours 6 Mg at 2.03–2.17 Å
Volume 159.5 Å³ per formula unit, formation energy -39.58 eV per formula unit